Crystal structure (calculated, machine-learned potential, ±1.2 kcal/mol per atom)

### NdPt2Si2
Space group I4/mmm (No. 139), 10 atoms in the conventional cell
Cell: a = 4.163 Å, c = 9.974 Å
Nd ×2 at 0.5000 0.5000 0.5000
Si ×4 at 0.0000 0.0000 0.6191
Pt ×4 at 0.5000 0.0000 0.7500
Volume 86.4 Å³ per formula unit, formation energy −120 kcal/mol